Crystal structures (computed, from a machine-learned potential, ±5 kJ/mol per atom)

### Sr6FeTi3O14
Space group P4bm (No. 100), 48 atoms in the conventional cell
Cell: a = 5.488 Å, c = 20.118 Å
Sr ×2 at 0.0000 0.5000 0.1864
Sr ×2 at 0.5000 0.5000 0.6827
Sr ×2 at 0.5000 0.5000 0.3192
Sr ×2 at 0.0000 0.5000 0.8151
Sr ×2 at 0.0000 0.5000 0.0006
Sr ×2 at 0.5000 0.5000 0.4967
Ti ×2 at 0.5000 0.5000 0.9025
Ti ×2 at 0.5000 0.5000 0.0990
Ti ×2 at 0.0000 0.5000 0.5956
Fe ×2 at 0.5000 0.0000 0.4029
O ×2 at 0.0000 0.5000 0.3086
O ×2 at 0.5000 0.5000 0.8057
O ×2 at 0.5000 0.5000 0.1955
O ×2 at 0.0000 0.5000 0.6921
O ×2 at 0.5000 0.5000 0.0006
O ×2 at 0.0000 0.5000 0.4974
O ×4 at 0.7375 0.7625 0.4041
O ×4 at 0.7500 0.2500 0.9039
O ×4 at 0.7499 0.2499 0.0974
O ×4 at 0.7503 0.7497 0.5943
Volume 303.0 Å³ per formula unit, formation energy -7357 kJ/mol

---

### LiPrAu2
Space group Fm-3m (No. 225), 16 atoms in the conventional cell
Cell: a = 6.971 Å
Li ×4 at 0.0000 0.0000 0.0000
Pr ×4 at 0.5000 0.0000 0.0000
Au ×8 at 0.2500 0.2500 0.2500
Volume 84.7 Å³ per formula unit, formation energy -218 kJ/mol
Same arrangement of atoms: PaNi2Sn

---

Crystal structure (±0.05 eV/atom)

### Zr4Zn
Space group P-1 (No. 2), 10 atoms in the conventional cell
Cell: a = 5.801 Å, b = 6.149 Å, c = 6.426 Å, α = 100.21 °, β = 99.34 °, γ = 100.32 °
Zr ×2 at 0.5279 0.3408 0.3182; neighbours 2 Zn at 2.79–2.84 Å, 14 Zr at 2.87–4.32 Å
Zr ×2 at 0.9353 0.2491 0.6245; neighbours 2 Zn at 2.76–3.11 Å, 14 Zr at 2.97–4.23 Å
Zr ×2 at 0.9669 0.1785 0.1621; neighbours 2 Zn at 2.75–2.84 Å, 14 Zr at 2.87–4.32 Å
Zr ×2 at 0.5642 0.8648 0.2596; neighbours 2 Zn at 2.76–2.97 Å, 14 Zr at 2.93–4.31 Å
Zn ×2 at 0.7526 0.5111 0.0011; neighbours 8 Zr at 2.75–3.11 Å, 2 Zn at 2.90 Å
Volume 108.7 Å³ per formula unit, formation energy 0.067 eV/atom